Relaxed crystal structure (computed, ±0.7 kcal/mol per atom)

### Tl2O
Space group C2/m (No. 12), 12 atoms in the conventional cell
Cell: a = 6.018 Å, b = 3.477 Å, c = 12.951 Å, β = 98.94 °
Tl ×4 at 0.8759 0.0000 0.1327; neighbours 3 O at 2.51 Å
Tl ×4 at 0.7112 0.0000 0.6307; neighbours 3 O at 2.51 Å
O ×4 at 0.4175 0.0000 0.7493; neighbours 6 Tl at 2.51 Å
Volume 66.9 Å³ per formula unit, formation energy -39 kcal/mol